Relaxed crystal structure (calculated, ±0.03 eV per atom)

LiFeSiO4
Space group Pca2_1 (No. 29), 56 atoms in the conventional cell
Cell: a = 10.105 Å, b = 5.054 Å, c = 13.164 Å
Li ×4 at 0.0361 0.5735 0.7547; neighbours 4 O at 1.98–2.03 Å
Li ×4 at 0.2057 0.0545 0.0004; neighbours 4 O at 1.99–2.03 Å
Fe ×4 at 0.0376 0.4080 0.5041; neighbours 4 O at 1.87–1.88 Å
Fe ×4 at 0.2104 0.0580 0.7483; neighbours 4 O at 1.87 Å
Si ×4 at 0.0404 0.9181 0.3753; neighbours 4 O at 1.62 Å
Si ×4 at 0.2135 0.5545 0.1281; neighbours 4 O at 1.62 Å
O ×4 at 0.9914 0.3959 0.8845; neighbours 1 Si at 1.62 Å, 1 Fe at 1.88 Å, 1 Li at 1.98 Å
O ×4 at 0.9810 0.0637 0.4758; neighbours 1 Si at 1.63 Å, 1 Fe at 1.87 Å, 1 Li at 2.00 Å
O ×4 at 0.0348 0.9631 0.7757; neighbours 1 Si at 1.63 Å, 1 Fe at 1.87 Å, 1 Li at 1.99 Å
O ×4 at 0.0552 0.4976 0.1227; neighbours 1 Si at 1.63 Å, 1 Fe at 1.88 Å, 1 Li at 2.00 Å
O ×4 at 0.1974 0.9806 0.3680; neighbours 1 Si at 1.62 Å, 1 Fe at 1.87 Å, 1 Li at 2.03 Å
O ×4 at 0.2196 0.4167 0.5288; neighbours 1 Si at 1.63 Å, 1 Fe at 1.87 Å, 1 Li at 2.02 Å
O ×4 at 0.2803 0.4240 0.2284; neighbours 1 Si at 1.62 Å, 1 Fe at 1.87 Å, 1 Li at 2.03 Å
O ×4 at 0.2432 0.8710 0.1307; neighbours 1 Si at 1.63 Å, 1 Fe at 1.87 Å, 1 Li at 1.99 Å
Volume 84.0 Å³ per formula unit, formation energy -17.26 eV per formula unit